## Relaxed crystal structures (calculated, from a machine-learned potential, ±0.07 eV per atom)

UH16C3N4O11
Space group C2/c (No. 15), 140 atoms in the conventional cell
Cell: a = 10.558 Å, b = 9.389 Å, c = 12.699 Å, β = 96.53 °
U ×4 at 0.0000 0.8101 0.7500; neighbours 8 O at 1.80–2.44 Å
H ×8 at 0.3399 0.5980 0.5906; neighbours 1 N at 1.03 Å
H ×8 at 0.3258 0.6105 0.7205; neighbours 1 N at 1.02 Å
H ×8 at 0.2370 0.7165 0.6319; neighbours 1 N at 1.03 Å
H ×8 at 0.8938 0.2410 0.6647; neighbours 1 N at 1.02 Å
H ×8 at 0.8744 0.2190 0.9657; neighbours 1 N at 1.04 Å
H ×8 at 0.8096 0.3820 0.9740; neighbours 1 N at 1.03 Å
H ×8 at 0.9194 0.3544 0.8907; neighbours 1 N at 1.03 Å
H ×8 at 0.9603 0.3531 0.0230; neighbours 1 N at 1.02 Å
C ×4 at 0.0000 0.5055 0.7500; neighbours 3 O at 1.26–1.30 Å
C ×8 at 0.6138 0.4624 0.5884; neighbours 3 O at 1.26–1.30 Å
N ×8 at 0.3231 0.6665 0.6511; neighbours 4 H at 1.02 Å
N ×8 at 0.8912 0.3275 0.9629; neighbours 4 H at 1.02 Å
O ×8 at 0.9646 0.5789 0.8279; neighbours 1 C at 1.30 Å, 1 U at 2.43 Å
O ×8 at 0.1002 0.8247 0.5864; neighbours 1 C at 1.30 Å, 1 U at 2.44 Å
O ×8 at 0.5686 0.5258 0.6663; neighbours 1 C at 1.29 Å, 1 U at 2.44 Å
O ×4 at 0.0000 0.3708 0.7500; neighbours 1 C at 1.26 Å
O ×8 at 0.6657 0.5287 0.5187; neighbours 1 C at 1.26 Å
O ×8 at 0.1572 0.8071 0.8216; neighbours 1 U at 1.80 Å
Volume 312.7 Å³ per formula unit, formation energy -40.75 eV per formula unit

UH12C4N4O11
Space group P2_1/c (No. 14), 128 atoms in the conventional cell
Cell: a = 7.690 Å, b = 16.828 Å, c = 11.000 Å, β = 105.61 °
U ×4 at 0.0039 0.7751 0.9906; neighbours 8 O at 1.77–2.48 Å
H ×4 at 0.6739 0.5395 0.6024; neighbours 1 C at 1.09 Å
H ×4 at 0.6827 0.5440 0.9329; neighbours 1 C at 1.09 Å
H ×4 at 0.9036 0.0858 0.3663; neighbours 1 C at 1.09 Å
H ×4 at 0.0885 0.5479 0.2833; neighbours 1 C at 1.09 Å
H ×4 at 0.5668 0.5831 0.3180; neighbours 1 C at 1.09 Å
H ×4 at 0.3492 0.9390 0.5549; neighbours 1 C at 1.09 Å
H ×4 at 0.6157 0.4009 0.6127; neighbours 1 C at 1.08 Å
H ×4 at 0.4698 0.0002 0.3588; neighbours 1 C at 1.09 Å
H ×4 at 0.6982 0.8992 0.2376; neighbours 1 C at 1.09 Å
H ×4 at 0.0606 0.0182 0.6537; neighbours 1 C at 1.09 Å
H ×4 at 0.3812 0.8551 0.7411; neighbours 1 C at 1.09 Å
H ×4 at 0.4833 0.9412 0.1620; neighbours 1 C at 1.08 Å
C ×4 at 0.5776 0.4073 0.7003; neighbours 3 H at 1.08 Å, 1 N at 1.49 Å
C ×4 at 0.6152 0.4913 0.8857; neighbours 3 H at 1.09 Å, 1 N at 1.49 Å
C ×4 at 0.1279 0.5355 0.1976; neighbours 3 H at 1.09 Å, 1 N at 1.49 Å
C ×4 at 0.3717 0.0498 0.8136; neighbours 3 H at 1.08 Å, 1 N at 1.49 Å
N ×4 at 0.6733 0.4781 0.7686; neighbours 4 C at 1.49 Å
N ×4 at 0.1155 0.9336 0.0868; neighbours 3 O at 1.21–1.28 Å
N ×4 at 0.6938 0.7951 0.5520; neighbours 3 O at 1.20–1.29 Å
N ×4 at 0.7688 0.3192 0.1263; neighbours 3 O at 1.21–1.28 Å
O ×4 at 0.7347 0.7221 0.5722; neighbours 1 N at 1.27 Å, 1 U at 2.47 Å
O ×4 at 0.2683 0.7479 0.4087; neighbours 1 N at 1.27 Å, 1 U at 2.47 Å
O ×4 at 0.7897 0.8325 0.4912; neighbours 1 N at 1.29 Å, 1 U at 2.45 Å
O ×4 at 0.9153 0.1538 0.6072; neighbours 1 N at 1.28 Å, 1 U at 2.46 Å
O ×4 at 0.8689 0.2362 0.3627; neighbours 1 U at 1.77 Å
O ×4 at 0.2019 0.6062 0.5232; neighbours 1 N at 1.28 Å, 1 U at 2.48 Å
O ×4 at 0.5768 0.6728 0.0874; neighbours 1 N at 1.20 Å
O ×4 at 0.8365 0.0009 0.8722; neighbours 1 N at 1.21 Å
O ×4 at 0.9764 0.8998 0.1034; neighbours 1 N at 1.27 Å, 1 U at 2.48 Å
O ×4 at 0.6739 0.3591 0.1733; neighbours 1 N at 1.21 Å
O ×4 at 0.1218 0.1863 0.1564; neighbours 1 U at 1.77 Å
Volume 342.7 Å³ per formula unit, formation energy -20.44 eV per formula unit


## Relaxed crystal structure

### UH16C4N4O12
Space group P2_1/c (No. 14), 148 atoms in the conventional cell
Cell: a = 7.865 Å, b = 14.273 Å, c = 12.286 Å, β = 97.50 °
U ×4 at 0.8355 0.5252 0.2795
H ×4 at 0.8435 0.4060 0.4898
H ×4 at 0.7416 0.3404 0.3904
H ×4 at 0.8659 0.6910 0.4744
H ×4 at 0.8459 0.7763 0.5484
H ×4 at 0.0582 0.8152 0.2520
H ×4 at 0.1070 0.8069 0.3905
H ×4 at 0.5755 0.8479 0.5690
H ×4 at 0.7352 0.9194 0.1958
H ×4 at 0.5631 0.9457 0.1042
H ×4 at 0.5617 0.8492 0.1811
H ×4 at 0.2366 0.7608 0.3076
H ×4 at 0.0473 0.7112 0.3190
H ×4 at 0.5676 0.8993 0.4455
H ×4 at 0.3938 0.8968 0.5115
H ×4 at 0.4646 0.7973 0.4603
H ×4 at 0.6889 0.8528 0.0827
C ×4 at 0.5349 0.6902 0.2709
C ×4 at 0.0788 0.6114 0.0989
C ×4 at 0.1724 0.5198 0.1379
C ×4 at 0.5034 0.6307 0.3711
N ×4 at 0.8132 0.3993 0.4072
N ×4 at 0.1104 0.7735 0.3169
N ×4 at 0.5005 0.8604 0.4957
N ×4 at 0.6373 0.8925 0.1406
O ×4 at 0.6559 0.6626 0.2201
O ×4 at 0.9399 0.6261 0.1391
O ×4 at 0.5902 0.5553 0.3821
O ×4 at 0.9631 0.3951 0.3574
O ×4 at 0.0991 0.4732 0.2068
O ×4 at 0.7090 0.4553 0.1781
O ×4 at 0.9621 0.5990 0.3807
O ×4 at 0.4416 0.7593 0.2459
O ×4 at 0.1425 0.6635 0.0351
O ×4 at 0.3077 0.4996 0.1030
O ×4 at 0.3997 0.6593 0.4308
O ×4 at 0.7811 0.7331 0.4974
Volume 341.9 Å³ per formula unit, formation energy -39.42 eV per formula unit